Relaxed crystal structures (computed, ±3 kJ/mol per atom)

### Sr2Mn3As2O2
Space group I4/mmm (No. 139), 18 atoms in the conventional cell
Cell: a = 4.131 Å, c = 18.784 Å
Sr ×4 at 0.0000 0.0000 0.5855; neighbours 4 O at 2.62 Å, 4 As at 3.31 Å, 4 Mn at 3.72 Å
Mn ×2 at 0.0000 0.0000 0.0000; neighbours 4 O at 2.07 Å, 2 As at 3.16 Å
Mn ×4 at 0.0000 0.5000 0.7500; neighbours 4 As at 2.57 Å, 4 Mn at 2.92 Å, 4 Sr at 3.72 Å
As ×4 at 0.5000 0.5000 0.6684; neighbours 5 Mn at 2.57–3.16 Å, 4 Sr at 3.31 Å
O ×4 at 0.0000 0.5000 0.0000; neighbours 2 Mn at 2.07 Å, 4 Sr at 2.62 Å
Volume 160.3 Å³ per formula unit, formation energy -1437 kJ/mol
Same arrangement of atoms: Ba2Mn3Sb2O2

### Sr10Zn9Mn5As10O10
Space group P1 (No. 1), 44 atoms in the conventional cell
Cell: a = 9.603 Å, b = 9.869 Å, c = 11.356 Å, α = 73.70 °, β = 68.10 °, γ = 66.13 °
Sr ×1 at 0.5584 0.5097 0.5077; neighbours 4 O at 2.36–2.64 Å, 3 As at 3.14–3.90 Å, 1 Zn at 3.55 Å
Sr ×1 at 0.8379 0.3099 0.1657; neighbours 2 O at 2.31–2.41 Å, 3 As at 3.32–3.59 Å, 4 Zn at 3.41–3.94 Å
Sr ×1 at 0.5783 0.1609 0.0822; neighbours 2 O at 2.39–2.46 Å, 5 As at 3.02–3.71 Å, 3 Zn at 3.49–3.83 Å
Sr ×1 at 0.9072 0.3303 0.7073; neighbours 2 O at 2.45 Å, 4 As at 3.22–3.77 Å
Sr ×1 at 0.8023 0.0513 0.6934; neighbours 4 O at 2.51–2.84 Å, 3 As at 3.11–3.40 Å
Sr ×1 at 0.3761 0.8264 0.3284; neighbours 3 O at 2.40–2.79 Å, 3 As at 3.04–3.63 Å, 2 Zn at 3.46–3.82 Å
Sr ×1 at 0.0458 0.8512 0.1497; neighbours 2 O at 2.33–2.43 Å, 5 As at 3.03–3.87 Å, 2 Zn at 3.37–3.46 Å
Sr ×1 at 0.5627 0.5369 0.9342; neighbours 3 O at 2.40–2.67 Å, 1 Zn at 3.24 Å, 3 As at 3.32–3.88 Å
Sr ×1 at 0.2123 0.7365 0.8050; neighbours 4 O at 2.39–2.97 Å, 1 Zn at 3.20 Å, 3 As at 3.26–3.64 Å
Sr ×1 at 0.1196 0.6519 0.5563; neighbours 3 O at 2.40–3.05 Å, 3 As at 3.04–3.38 Å
Mn ×1 at 0.2121 0.0606 0.8094; neighbours 2 O at 2.02 Å, 2 As at 2.67–2.70 Å
Mn ×1 at 0.2058 0.0024 0.5527; neighbours 3 O at 1.99–2.10 Å, 1 As at 2.67 Å, 1 Zn at 3.29 Å
Mn ×1 at 0.4074 0.4310 0.2797; neighbours 2 O at 1.96 Å, 2 As at 2.77–2.88 Å, 1 Zn at 3.16 Å
Mn ×1 at 0.4864 0.3481 0.7883; neighbours 3 O at 1.99–2.03 Å, 1 As at 2.78 Å, 1 Zn at 2.86 Å
Mn ×1 at 0.9823 0.0452 0.3654; neighbours 2 O at 1.94–1.98 Å, 2 As at 2.55–2.83 Å, 1 Zn at 3.17 Å
Zn ×1 at 0.6416 0.7728 0.0262; neighbours 2 Zn at 2.38–2.94 Å, 2 As at 2.51–2.56 Å, 3 Sr at 3.24–3.83 Å
Zn ×1 at 0.5374 0.7506 0.6297; neighbours 2 O at 2.03–2.07 Å, 2 As at 2.41–2.51 Å
Zn ×1 at 0.6947 0.9527 0.3667; neighbours 1 O at 1.97 Å, 3 As at 2.54–2.71 Å
Zn ×1 at 0.9374 0.5422 0.3242; neighbours 4 As at 2.44–2.80 Å, 2 Zn at 2.92–2.97 Å, 3 Sr at 3.46–3.85 Å
Zn ×1 at 0.9670 0.6105 0.0454; neighbours 4 As at 2.47–2.56 Å, 3 Zn at 2.94–2.97 Å, 3 Sr at 3.20–3.41 Å
Zn ×1 at 0.2143 0.3148 0.9967; neighbours 3 As at 2.40–2.54 Å, 1 Mn at 2.86 Å, 1 Zn at 2.96 Å, 2 Sr at 3.42–3.59 Å
Zn ×1 at 0.4695 0.1651 0.5895; neighbours 1 O at 1.92 Å, 3 As at 2.42–2.94 Å
Zn ×1 at 0.1913 0.2530 0.2916; neighbours 4 As at 2.46–2.71 Å, 1 Zn at 2.92 Å, 3 Mn at 3.16–3.29 Å, 3 Sr at 3.49–3.94 Å
Zn ×1 at 0.3967 0.8949 0.9749; neighbours 1 O at 1.96 Å, 1 Zn at 2.38 Å, 2 As at 2.51–2.59 Å
As ×1 at 0.4112 0.1442 0.4022; neighbours 3 Zn at 2.47–2.57 Å, 2 Mn at 2.67–2.77 Å, 2 Sr at 3.37–3.63 Å
As ×1 at 0.8489 0.8897 0.9795; neighbours 2 Zn at 2.51–2.53 Å, 1 As at 2.58 Å, 4 Sr at 3.02–3.30 Å
As ×1 at 0.8211 0.7030 0.4909; neighbours 3 Zn at 2.45–2.54 Å, 4 Sr at 3.04–3.87 Å
As ×1 at 0.7373 0.7676 0.2103; neighbours 4 Zn at 2.56–2.71 Å, 1 As at 2.58 Å, 4 Sr at 3.08–3.90 Å
As ×1 at 0.2142 0.4985 0.1143; neighbours 4 Zn at 2.50–2.80 Å, 1 Mn at 2.88 Å, 4 Sr at 3.26–3.71 Å
As ×1 at 0.9364 0.5443 0.8639; neighbours 1 Zn at 2.47 Å, 1 As at 2.55 Å, 5 Sr at 3.26–3.62 Å
As ×1 at 0.2033 0.3450 0.7783; neighbours 2 Zn at 2.45–2.94 Å, 1 As at 2.55 Å, 2 Mn at 2.70–2.78 Å, 2 Sr at 3.30–3.38 Å
As ×1 at 0.9149 0.2969 0.4311; neighbours 2 Zn at 2.44–2.46 Å, 1 Mn at 2.55 Å, 4 Sr at 3.14–3.40 Å
As ×1 at 0.2302 0.0808 0.1393; neighbours 3 Zn at 2.40–2.59 Å, 1 Mn at 2.83 Å, 4 Sr at 3.04–3.53 Å
As ×1 at 0.5288 0.9339 0.7371; neighbours 3 Zn at 2.41–2.51 Å, 1 Mn at 2.67 Å, 2 Sr at 3.11–3.88 Å
O ×1 at 0.0610 0.0607 0.7226; neighbours 2 Mn at 1.99–2.04 Å, 3 Sr at 2.46–2.97 Å
O ×1 at 0.3593 0.7782 0.5609; neighbours 1 Zn at 2.03 Å, 1 Mn at 2.10 Å, 4 Sr at 2.50–3.05 Å
O ×1 at 0.2193 0.8748 0.9434; neighbours 1 Zn at 1.96 Å, 1 Mn at 2.02 Å, 2 Sr at 2.33–2.39 Å
O ×1 at 0.5952 0.3735 0.1304; neighbours 1 Mn at 1.97 Å, 3 Sr at 2.31–2.40 Å
O ×1 at 0.4872 0.5617 0.7430; neighbours 1 Mn at 2.03 Å, 1 Zn at 2.07 Å, 3 Sr at 2.46–2.64 Å
O ×1 at 0.5821 0.2662 0.6232; neighbours 1 Zn at 1.92 Å, 1 Mn at 2.00 Å, 2 Sr at 2.36–2.51 Å
O ×1 at 0.3631 0.5773 0.3868; neighbours 1 Mn at 1.96 Å, 3 Sr at 2.40–2.50 Å
O ×1 at 0.8481 0.0572 0.2632; neighbours 1 Zn at 1.97 Å, 1 Mn at 1.98 Å, 2 Sr at 2.41–2.43 Å
O ×1 at 0.6717 0.2714 0.8572; neighbours 1 Mn at 1.99 Å, 4 Sr at 2.45–2.84 Å
O ×1 at 0.0722 0.9162 0.5021; neighbours 2 Mn at 1.94–2.10 Å, 3 Sr at 2.40–2.80 Å
Volume 902.4 Å³ per formula unit, formation energy -5864 kJ/mol

### Sr10Zn9Mn5As10O10
Space group P1 (No. 1), 44 atoms in the conventional cell
Cell: a = 9.245 Å, b = 9.974 Å, c = 11.486 Å, α = 74.59 °, β = 70.65 °, γ = 65.48 °
Sr ×1 at 0.3902 0.6544 0.4132; neighbours 2 O at 2.34–2.47 Å, 5 As at 3.24–3.59 Å
Sr ×1 at 0.3406 0.6920 0.8550; neighbours 2 O at 2.36–2.49 Å, 5 As at 3.05–3.78 Å, 4 Zn at 3.16–3.60 Å
Sr ×1 at 0.9042 0.8187 0.8693; neighbours 3 O at 2.40–2.80 Å, 4 As at 3.28–3.74 Å, 3 Zn at 3.46–3.68 Å
Sr ×1 at 0.8648 0.6490 0.3612; neighbours 4 O at 2.43–2.92 Å, 4 As at 3.10–3.91 Å, 1 Zn at 3.78 Å
Sr ×1 at 0.5551 0.9764 0.2530; neighbours 3 O at 2.33–2.67 Å, 2 As at 3.11–3.23 Å, 1 Zn at 3.37 Å
Sr ×1 at 0.6179 0.2955 0.6158; neighbours 2 O at 2.33–2.40 Å, 4 As at 3.03–3.61 Å, 1 Zn at 3.20 Å
Sr ×1 at 0.0972 0.1288 0.8491; neighbours 2 O at 2.39–2.46 Å, 3 As at 3.14–3.32 Å, 1 Zn at 3.77 Å
Sr ×1 at 0.1336 0.4653 0.0678; neighbours 3 O at 2.40–2.60 Å, 3 As at 3.19–3.81 Å, 1 Zn at 3.68 Å
Sr ×1 at 0.8223 0.2304 0.2217; neighbours 4 O at 2.38–2.87 Å, 1 Zn at 3.24 Å, 3 As at 3.51–3.88 Å
Sr ×1 at 0.3503 0.2713 0.4765; neighbours 3 O at 2.35–2.59 Å, 2 As at 2.96–3.26 Å
Mn ×1 at 0.9685 0.8964 0.1127; neighbours 3 O at 1.99–2.08 Å, 2 As at 2.62–2.93 Å
Mn ×1 at 0.7106 0.9948 0.4743; neighbours 3 O at 1.97–2.13 Å, 1 As at 2.82 Å, 1 Zn at 2.91 Å
Mn ×1 at 0.1723 0.5486 0.7001; neighbours 2 O at 1.90 Å, 1 As at 2.75 Å
Mn ×1 at 0.7506 0.6228 0.1497; neighbours 3 O at 1.92–2.16 Å, 1 As at 2.62 Å, 1 Zn at 3.04 Å
Mn ×1 at 0.3864 0.9159 0.6172; neighbours 2 O at 1.92–2.06 Å, 2 As at 2.62–2.76 Å, 1 Zn at 3.06 Å
Zn ×1 at 0.4840 0.0850 0.9667; neighbours 2 Zn at 2.46–2.67 Å, 3 As at 2.47–2.59 Å, 2 Sr at 3.37–3.68 Å
Zn ×1 at 0.9921 0.2968 0.3861; neighbours 1 O at 1.94 Å, 2 As at 2.39–2.46 Å
Zn ×1 at 0.0511 0.0109 0.6005; neighbours 1 O at 2.04 Å, 3 As at 2.58–2.67 Å
Zn ×1 at 0.7366 0.4523 0.7568; neighbours 4 As at 2.49–2.69 Å, 1 Zn at 2.86 Å, 3 Sr at 3.20–3.77 Å
Zn ×1 at 0.5596 0.4053 0.0532; neighbours 4 As at 2.41–2.63 Å, 3 Sr at 3.24–3.68 Å
Zn ×1 at 0.5019 0.8043 0.9950; neighbours 3 As at 2.55–2.60 Å, 2 Zn at 2.67–2.84 Å, 1 Mn at 3.04 Å, 2 Sr at 3.16–3.57 Å
Zn ×1 at 0.0522 0.8843 0.3379; neighbours 1 O at 2.02 Å, 3 As at 2.45–2.65 Å
Zn ×1 at 0.7170 0.7550 0.6847; neighbours 3 As at 2.45–2.50 Å, 1 Zn at 2.86 Å, 2 Mn at 2.91–3.06 Å, 3 Sr at 3.46–3.78 Å
Zn ×1 at 0.2466 0.0375 0.1226; neighbours 1 O at 1.96 Å, 2 Zn at 2.46–2.84 Å, 2 As at 2.54–2.86 Å
As ×1 at 0.9786 0.7973 0.5739; neighbours 3 Zn at 2.48–2.60 Å, 2 Mn at 2.75–2.82 Å, 3 Sr at 3.28–3.77 Å
As ×1 at 0.7240 0.1363 0.9916; neighbours 1 As at 2.53 Å, 2 Zn at 2.59–2.63 Å, 1 Mn at 2.93 Å, 4 Sr at 3.23–3.51 Å
As ×1 at 0.9727 0.2898 0.6065; neighbours 3 Zn at 2.46–2.58 Å, 4 Sr at 3.14–3.91 Å
As ×1 at 0.5056 0.3337 0.8886; neighbours 3 Zn at 2.44–2.69 Å, 1 As at 2.53 Å, 3 Sr at 3.03–3.28 Å
As ×1 at 0.7401 0.5549 0.9483; neighbours 3 Zn at 2.50–2.68 Å, 1 Mn at 2.62 Å, 3 Sr at 3.34–3.88 Å
As ×1 at 0.3409 0.4760 0.2369; neighbours 1 Zn at 2.41 Å, 1 As at 2.43 Å, 4 Sr at 2.96–3.90 Å
As ×1 at 0.2616 0.7388 0.1506; neighbours 1 As at 2.43 Å, 3 Zn at 2.55–2.86 Å, 1 Mn at 2.62 Å, 3 Sr at 3.35–3.81 Å
As ×1 at 0.5893 0.6404 0.6035; neighbours 2 Zn at 2.45–2.49 Å, 1 Mn at 2.62 Å, 4 Sr at 3.05–3.31 Å
As ×1 at 0.5043 0.9774 0.7807; neighbours 3 Zn at 2.50–2.60 Å, 1 Mn at 2.76 Å, 4 Sr at 3.32–3.74 Å
As ×1 at 0.1779 0.0493 0.3540; neighbours 4 Zn at 2.39–2.67 Å, 3 Sr at 3.11–3.65 Å
O ×1 at 0.8405 0.9268 0.2961; neighbours 1 Zn at 2.02 Å, 2 Mn at 2.08–2.13 Å, 3 Sr at 2.60–2.87 Å
O ×1 at 0.6631 0.2107 0.4316; neighbours 1 Mn at 1.97 Å, 3 Sr at 2.33–2.59 Å
O ×1 at 0.0518 0.0685 0.0712; neighbours 1 Zn at 1.96 Å, 1 Mn at 2.05 Å, 2 Sr at 2.39–2.51 Å
O ×1 at 0.1445 0.5959 0.8586; neighbours 1 Mn at 1.91 Å, 3 Sr at 2.36–2.40 Å
O ×1 at 0.9080 0.4329 0.2483; neighbours 1 Zn at 1.94 Å, 1 Mn at 2.16 Å, 3 Sr at 2.47–2.63 Å
O ×1 at 0.6167 0.7202 0.2934; neighbours 1 Mn at 1.92 Å, 3 Sr at 2.33–2.43 Å
O ×1 at 0.3528 0.4461 0.5777; neighbours 1 Mn at 1.90 Å, 3 Sr at 2.35–2.47 Å
O ×1 at 0.1658 0.9188 0.7424; neighbours 1 Zn at 2.04 Å, 1 Mn at 2.06 Å, 3 Sr at 2.46–2.80 Å
O ×1 at 0.9156 0.7318 0.0913; neighbours 2 Mn at 1.99–2.07 Å, 3 Sr at 2.49–2.92 Å
O ×1 at 0.4907 0.0127 0.4648; neighbours 2 Mn at 1.92–2.00 Å, 2 Sr at 2.38–2.39 Å
Volume 899.0 Å³ per formula unit, formation energy -5987 kJ/mol